Relaxed crystal structures (calculated, ±0.05 eV per atom)

### Ce4As3
Space group I-43d (No. 220), 28 atoms in the conventional cell
Cell: a = 9.000 Å
Ce ×16 at 0.0680 0.0680 0.0680
As ×12 at 0.5000 0.7500 0.8750
Volume 182.3 Å³ per formula unit, formation energy -10.29 eV per formula unit

### CeAs2
Space group P2_1/c (No. 14), 12 atoms in the conventional cell
Cell: a = 4.142 Å, b = 6.832 Å, c = 10.505 Å, β = 106.72 °
Ce ×4 at 0.5869 0.8141 0.8607
As ×4 at 0.2253 0.8772 0.5503
As ×4 at 0.0391 0.1445 0.8282
Volume 71.2 Å³ per formula unit, formation energy -3.56 eV per formula unit

### Ce3As2ClO7
Space group P4_2nm (No. 102), 52 atoms in the conventional cell
Cell: a = 12.783 Å, c = 5.553 Å
Ce ×4 at 0.7262 0.2738 0.4982
Ce ×8 at 0.8636 0.5552 0.4692
As ×8 at 0.0161 0.2068 0.5030
Cl ×4 at 0.8348 0.1652 0.0484
O ×4 at 0.0000 0.5000 0.2232
O ×8 at 0.9072 0.2876 0.5463
O ×8 at 0.0729 0.2739 0.2538
O ×8 at 0.9100 0.7229 0.7251
Volume 226.9 Å³ per formula unit, formation energy -38.20 eV per formula unit